## CaYSiO5 polymorphs (calculated, from a machine-learned potential, ±5 kJ/mol)

1) P2_1/c, 111.7 Å³ per formula unit, energy above the lowest 2.6 kJ/mol; a = 6.565 Å, b = 8.891 Å, c = 8.176 Å, β = 110.6 °
   Ca: 7 O at 2.31–2.61 Å
   Y: 6 O at 2.19–2.37 Å
   Si: 4 O at 1.62–1.65 Å
   O: 1 to 2 Y at 2.19–2.37 Å, 1 to 2 Ca at 2.31–2.61 Å, 0 to 1 Si at 1.62–1.65 Å
2) P-1, 113.8 Å³ per formula unit, energy above the lowest 0.0 kJ/mol; a = 5.511 Å, b = 5.712 Å, c = 8.166 Å, α = 100.4 °, β = 103.8 °, γ = 108.4 °
   Ca: 7 O at 2.34–2.53 Å
   Y: 6 O at 2.20–2.32 Å
   Si: 4 O at 1.62–1.66 Å
   O: 1 to 2 Y at 2.20–2.32 Å, 1 to 2 Ca at 2.34–2.53 Å, 0 to 1 Si at 1.62–1.66 Å


## Ca3Y2N4 polymorphs (±7 meV/atom)

a) C2/c, 151.4 Å³ per formula unit, relative energy 0 meV/atom; a = 10.050 Å, b = 8.484 Å, c = 7.103 Å, β = 90.0 °
   Ca: 5 to 6 N at 2.39–2.76 Å
   Y: 5 N at 2.31–2.65 Å
   N: 2 to 3 Y at 2.31–2.65 Å, 4 Ca at 2.39–2.76 Å
b) P2_1/c, 158.1 Å³ per formula unit, relative energy 77 meV/atom; a = 5.994 Å, b = 12.124 Å, c = 10.007 Å, β = 119.6 °
   Ca: 4 to 5 N at 2.30–3.02 Å
   Y: 4 to 5 N at 2.24–2.68 Å
   N: 2 to 3 Y at 2.24–2.68 Å, 2 to 4 Ca at 2.30–3.02 Å


## Solid-state reactions, energies at 0 K

YCl3 + LuBr3 → YBr3 + LuCl3   0 ± 1.3 kcal/mol
3 SrTe + 2 NdBr3 → 3 SrBr2 + Nd2Te3   −26 ± 10 kcal/mol
Rb2O + 2 AgCl → 2 RbCl + Ag2O   −78 ± 3 kcal/mol


## Mixtures of solids and their lowest-energy products at 0 K

2 YCl3 + 3 Ba = 2 Y + 3 BaCl2   -134 ± 5 kcal/mol
Rb2Se + W: no products of lower energy found


YCl3 + Sc: no products of lower energy found

HfF4 + TiF4: no products of lower energy found

SrS + Rb2S: no products of lower energy found

PbBr2 + Be -> Pb + BeBr2
Formation energies (kcal/mol): PbBr2 -63.3; Be 0.0; Pb 0.0; BeBr2 -84.7.
ΔE = 1×(0.0) + 1×(-84.7) − 1×(-63.3) − 1×(0.0) ≈ -21 ± 1.8 kcal/mol

5 SnBr4 + 4 Pa -> 3 Sn + 4 PaBr4 + 2 SnBr2
Formation energies (kcal/mol): SnBr4 -89; Pa 0; Sn 0; PaBr4 -196; SnBr2 -58.
ΔE = 3×(0) + 4×(-196) + 2×(-58) − 5×(-89) − 4×(0) = -455 ± 13 kcal/mol

ZnCl2 + BCl3: no products of lower energy found


## Solid-state reactions, energies at 0 K

YCl3 + NdBr3 -> YBr3 + NdCl3   -0.12 ± 0.06 eV
2 AlF3 + Sc2S3 -> Al2S3 + 2 ScF3   1.61 ± 0.3 eV
3 ZnF2 + Al2Se3 -> 3 ZnSe + 2 AlF3   -7.65 ± 0.4 eV
Rb2S + MgI2 -> 2 RbI + MgS   -2.96 ± 0.14 eV
3 BaO + Y2Se3 -> 3 BaSe + Y2O3   -6.14 ± 0.3 eV
Ca3N2 + Ga2Se3 -> 3 CaSe + 2 GaN   -8.69 ± 0.3 eV